## Crystal structures (computed, ±0.03 eV/atom)

### Ag2Sr2MgO4
Space group P1 (No. 1), 9 atoms in the conventional cell
Cell: a = 3.505 Å, b = 5.561 Å, c = 8.479 Å, α = 80.46 °, β = 88.38 °, γ = 86.65 °
Sr ×1 at 0.6271 0.5204 0.1508; neighbours 5 O at 2.39–2.69 Å
Sr ×1 at 0.6256 0.8345 0.7320; neighbours 5 O at 2.35–2.91 Å
Mg ×1 at 0.1657 0.9508 0.3935; neighbours 4 O at 1.96–2.06 Å
Ag ×1 at 0.8929 0.4147 0.5160; neighbours 2 O at 2.04–2.09 Å
Ag ×1 at 0.1205 0.0124 0.0493; neighbours 2 O at 2.03 Å
O ×1 at 0.1178 0.0720 0.5979; neighbours 1 Mg at 1.96 Å, 1 Ag at 2.04 Å, 2 Sr at 2.35–2.38 Å
O ×1 at 0.1486 0.2295 0.2181; neighbours 1 Mg at 1.96 Å, 1 Ag at 2.03 Å, 2 Sr at 2.39 Å
O ×1 at 0.6829 0.7553 0.4009; neighbours 2 Mg at 2.06 Å, 1 Ag at 2.09 Å, 2 Sr at 2.69–2.91 Å
O ×1 at 0.1188 0.7104 0.9414; neighbours 1 Ag at 2.04 Å, 4 Sr at 2.50–2.60 Å
Volume 162.6 Å³ per formula unit, formation energy -1.940 eV/atom

### Ag2Sr2MgO4
Space group C2 (No. 5), 18 atoms in the conventional cell
Cell: a = 8.485 Å, b = 8.328 Å, c = 5.830 Å, β = 129.58 °
Sr ×2 at 0.0000 0.2923 0.5000; neighbours 4 O at 2.40–2.42 Å
Sr ×2 at 0.5000 0.1443 0.0000; neighbours 4 O at 2.45–2.48 Å
Mg ×2 at 0.0000 0.0214 0.0000; neighbours 4 O at 1.96–2.02 Å
Ag ×4 at 0.2827 0.2845 0.2995; neighbours 2 O at 2.04–2.06 Å
O ×4 at 0.3119 0.6352 0.0482; neighbours 1 Mg at 2.02 Å, 1 Ag at 2.06 Å, 2 Sr at 2.42–2.48 Å
O ×4 at 0.1721 0.8746 0.3375; neighbours 1 Mg at 1.96 Å, 1 Ag at 2.04 Å, 2 Sr at 2.40–2.45 Å
Volume 158.8 Å³ per formula unit, formation energy -1.897 eV/atom